# Crystal structure (calculated, ±0.03 eV/atom)

Ca2FeTaO6
Space group P2_1/m (No. 11), 20 atoms in the conventional cell
Cell: a = 5.417 Å, b = 7.693 Å, c = 5.573 Å, β = 90.20 °
Ca ×2; neighbours 8 O at 2.32–2.71 Å
Ca ×2; neighbours 8 O at 2.33–2.67 Å
Ta ×2; neighbours 6 O at 1.96–1.99 Å
Fe ×2; neighbours 6 O at 1.98–2.06 Å
O ×4; neighbours 1 Ta at 1.96 Å, 1 Fe at 2.05 Å, 3 Ca at 2.34–2.71 Å
O ×4; neighbours 1 Ta at 1.96 Å, 1 Fe at 2.06 Å, 3 Ca at 2.39–2.67 Å
O ×2; neighbours 2 Ta at 1.99 Å, 2 Ca at 2.33–2.46 Å
O ×2; neighbours 2 Fe at 1.98 Å, 2 Ca at 2.32–2.36 Å
Volume 116.1 Å³ per formula unit, formation energy -2.971 eV/atom


# Crystal structures (±0.05 eV/atom)

### Zn3W3As4O16
Space group P1 (No. 1), 52 atoms in the conventional cell
Cell: a = 5.333 Å, b = 10.182 Å, c = 14.639 Å, α = 107.58 °, β = 90.09 °, γ = 90.98 °
Zn ×1 at 0.4062 0.4645 0.2448; neighbours 5 O at 1.95–2.23 Å
Zn ×1 at 0.8839 0.0214 0.2552; neighbours 5 O at 1.97–2.19 Å
Zn ×1 at 0.6063 0.5277 0.7574; neighbours 5 O at 1.99–2.15 Å
Zn ×1 at 0.1027 0.9732 0.7444; neighbours 5 O at 2.00–2.14 Å
Zn ×1 at 0.5197 0.4807 0.5006; neighbours 5 O at 1.93–2.15 Å
Zn ×1 at 0.9914 0.0176 0.0006; neighbours 5 O at 1.92–2.19 Å
As ×1 at 0.8642 0.3923 0.3279; neighbours 3 O at 1.73–1.89 Å
As ×1 at 0.2737 0.7675 0.3782; neighbours 2 O at 1.70–1.85 Å
As ×1 at 0.7942 0.7223 0.1158; neighbours 2 O at 1.72–1.90 Å
As ×1 at 0.3133 0.2525 0.9003; neighbours 2 O at 1.70–1.79 Å, 1 W at 2.64 Å
As ×1 at 0.1390 0.6115 0.6755; neighbours 3 O at 1.74–1.92 Å
As ×1 at 0.7191 0.2465 0.6139; neighbours 2 O at 1.72–1.83 Å
As ×1 at 0.6382 0.8811 0.8218; neighbours 3 O at 1.74–1.90 Å
As ×1 at 0.3467 0.1028 0.1708; neighbours 3 O at 1.73–1.87 Å
W ×1 at 0.5477 0.7958 0.5859; neighbours 5 O at 1.73–1.98 Å
W ×1 at 0.4705 0.1754 0.4003; neighbours 6 O at 1.75–2.12 Å
W ×1 at 0.0589 0.7097 0.9133; neighbours 5 O at 1.73–2.00 Å
W ×1 at 0.9736 0.3257 0.0969; neighbours 6 O at 1.75–2.12 Å
W ×1 at 0.9778 0.0180 0.5062; neighbours 4 O at 1.78–2.06 Å
W ×1 at 0.4887 0.4979 0.0002; neighbours 4 O at 1.78–2.05 Å, 1 As at 2.64 Å
O ×1 at 0.2790 0.0750 0.2859; neighbours 1 As at 1.83 Å, 1 W at 1.95 Å, 1 Zn at 2.18 Å
O ×1 at 0.8150 0.7829 0.0053; neighbours 1 W at 1.87 Å, 1 As at 1.90 Å
O ×1 at 0.1767 0.6150 0.3002; neighbours 1 As at 1.70 Å, 1 Zn at 1.95 Å
O ×1 at 0.2110 0.2786 0.1951; neighbours 1 As at 1.87 Å, 1 Zn at 2.07 Å, 1 W at 2.08 Å
O ×1 at 0.8590 0.3927 0.6890; neighbours 1 As at 1.72 Å, 1 Zn at 1.99 Å
O ×1 at 0.2409 0.6148 0.7931; neighbours 1 As at 1.79 Å, 1 W at 2.00 Å, 1 Zn at 2.15 Å
O ×1 at 0.6598 0.8638 0.1942; neighbours 1 As at 1.72 Å, 1 Zn at 1.97 Å
O ×1 at 0.6142 0.5087 0.8899; neighbours 1 W at 1.78 Å, 1 Zn at 2.01 Å
O ×1 at 0.9017 0.9818 0.8682; neighbours 1 As at 1.74 Å, 2 Zn at 1.92–2.09 Å
O ×1 at 0.7361 0.8854 0.7061; neighbours 1 As at 1.79 Å, 1 W at 1.98 Å, 1 Zn at 2.14 Å
O ×1 at 0.2868 0.7871 0.6804; neighbours 1 As at 1.92 Å, 1 W at 1.98 Å, 1 Zn at 2.10 Å
O ×1 at 0.2938 0.4507 0.0954; neighbours 2 W at 1.91–2.12 Å, 1 Zn at 2.23 Å
O ×1 at 0.2955 0.0863 0.4711; neighbours 2 W at 1.82–1.95 Å
O ×1 at 0.0689 0.0142 0.1292; neighbours 1 As at 1.73 Å, 2 Zn at 1.94–2.07 Å
O ×1 at 0.7560 0.6615 0.5507; neighbours 1 W at 1.73 Å, 1 Zn at 2.15 Å
O ×1 at 0.2595 0.8515 0.9462; neighbours 1 W at 1.73 Å, 1 Zn at 2.19 Å
O ×1 at 0.8144 0.4225 0.0326; neighbours 2 W at 1.78–2.02 Å
O ×1 at 0.3744 0.1007 0.8155; neighbours 1 As at 1.70 Å, 1 Zn at 2.00 Å
O ×1 at 0.4100 0.5228 0.6314; neighbours 1 As at 1.74 Å, 2 Zn at 1.93–2.11 Å
O ×1 at 0.1026 0.0026 0.6153; neighbours 1 W at 1.78 Å, 1 Zn at 2.00 Å
O ×1 at 0.7672 0.1829 0.0672; neighbours 1 W at 1.75 Å, 1 Zn at 2.07 Å
O ×1 at 0.2797 0.3193 0.4229; neighbours 1 W at 1.75 Å, 1 Zn at 2.10 Å
O ×1 at 0.1853 0.1969 0.9956; neighbours 1 As at 1.79 Å, 1 W at 2.02 Å, 1 Zn at 2.10 Å
O ×1 at 0.3089 0.7177 0.4889; neighbours 1 As at 1.85 Å, 1 W at 1.88 Å
O ×1 at 0.6549 0.9253 0.5361; neighbours 2 W at 1.78–2.06 Å
O ×1 at 0.7891 0.4173 0.2127; neighbours 1 As at 1.82 Å, 1 W at 1.95 Å, 1 Zn at 2.13 Å
O ×1 at 0.8013 0.7133 0.8144; neighbours 1 As at 1.90 Å, 1 W at 2.00 Å, 1 Zn at 2.08 Å
O ×1 at 0.5984 0.4857 0.3716; neighbours 1 As at 1.73 Å, 2 Zn at 1.95–2.07 Å
O ×1 at 0.6781 0.3003 0.5067; neighbours 1 As at 1.83 Å, 1 W at 2.01 Å, 1 Zn at 2.06 Å
O ×1 at 0.7803 0.0488 0.4041; neighbours 2 W at 1.93–2.12 Å, 1 Zn at 2.19 Å
O ×1 at 0.1763 0.5928 0.9712; neighbours 2 W at 1.78–2.05 Å
O ×1 at 0.7093 0.2169 0.3037; neighbours 1 As at 1.89 Å, 1 W at 2.04 Å, 1 Zn at 2.13 Å
Volume 378.8 Å³ per formula unit, formation energy -1.556 eV/atom

---

### LiV4O5F7
Space group P1 (No. 1), 34 atoms in the conventional cell
Cell: a = 5.290 Å, b = 8.805 Å, c = 8.913 Å, α = 69.08 °, β = 87.19 °, γ = 87.16 °
Li ×1 at 0.0564 0.1316 0.6220; neighbours 2 F at 1.84–2.30 Å, 2 O at 1.96 Å
Li ×1 at 0.4638 0.1168 0.1017; neighbours 2 F at 1.87–2.31 Å, 3 O at 1.96–2.48 Å
V ×1 at 0.0251 0.9801 0.0011; neighbours 2 O at 1.62–1.92 Å, 4 F at 1.92–2.10 Å
V ×1 at 0.0075 0.7540 0.7698; neighbours 3 O at 1.73–2.10 Å, 3 F at 1.91–1.98 Å
V ×1 at 0.5290 0.9826 0.4983; neighbours 2 O at 1.61–1.93 Å, 4 F at 1.93–2.11 Å
V ×1 at 0.5004 0.2686 0.7270; neighbours 2 O at 1.62–1.92 Å, 4 F at 1.92–2.10 Å
V ×1 at 0.9644 0.4972 0.5083; neighbours 3 O at 1.73–2.11 Å, 3 F at 1.91–1.98 Å
V ×1 at 0.5081 0.7516 0.2712; neighbours 3 O at 1.72–2.11 Å, 3 F at 1.91–1.98 Å
V ×1 at 0.9918 0.2690 0.2273; neighbours 2 O at 1.61–1.94 Å, 4 F at 1.93–2.10 Å
V ×1 at 0.4639 0.4970 0.0076; neighbours 3 O at 1.72–2.09 Å, 3 F at 1.91–1.99 Å
O ×1 at 0.2017 0.6260 0.9227; neighbours 2 V at 1.76 Å
O ×1 at 0.9910 0.9334 0.8081; neighbours 2 V at 1.73–1.92 Å, 1 Li at 1.96 Å
O ×1 at 0.7782 0.8748 0.5742; neighbours 2 V at 1.61–2.10 Å
O ×1 at 0.3130 0.3742 0.5863; neighbours 2 V at 1.62–2.11 Å
O ×1 at 0.4935 0.9317 0.3066; neighbours 2 V at 1.72–1.93 Å, 1 Li at 1.97 Å
O ×1 at 0.8299 0.3159 0.6253; neighbours 2 V at 1.73–1.92 Å, 1 Li at 1.98 Å
O ×1 at 0.7000 0.6239 0.4257; neighbours 2 V at 1.76 Å
O ×1 at 0.2795 0.8752 0.0740; neighbours 2 V at 1.62–2.11 Å, 1 Li at 2.48 Å
O ×1 at 0.3238 0.3191 0.1229; neighbours 2 V at 1.72–1.94 Å, 1 Li at 1.96 Å
O ×1 at 0.8114 0.3766 0.0842; neighbours 2 V at 1.61–2.09 Å
F ×1 at 0.2111 0.1772 0.8821; neighbours 2 V at 1.96–2.01 Å, 1 Li at 2.31 Å
F ×1 at 0.7022 0.6698 0.8866; neighbours 2 V at 1.91–1.99 Å
F ×1 at 0.2898 0.8198 0.6162; neighbours 2 V at 1.93 Å
F ×1 at 0.5222 0.4321 0.8217; neighbours 2 V at 1.92–1.94 Å
F ×1 at 0.6924 0.1239 0.9333; neighbours 1 Li at 1.87 Å, 2 V at 2.10 Å
F ×1 at 0.4778 0.0723 0.6745; neighbours 2 V at 1.96–2.00 Å, 1 Li at 2.30 Å
F ×1 at 0.9851 0.5811 0.6772; neighbours 2 V at 1.91–1.98 Å
F ×1 at 0.2013 0.6686 0.3872; neighbours 2 V at 1.91–1.98 Å
F ×1 at 0.1942 0.1259 0.4301; neighbours 1 Li at 1.84 Å, 2 V at 2.10 Å
F ×1 at 0.7047 0.1796 0.3783; neighbours 2 V at 1.94–1.97 Å
F ×1 at 0.4832 0.5809 0.1770; neighbours 2 V at 1.91–1.98 Å
F ×1 at 0.7926 0.8155 0.1186; neighbours 2 V at 1.92–1.94 Å
F ×1 at 0.0175 0.4323 0.3227; neighbours 2 V at 1.93 Å
F ×1 at 0.9980 0.0718 0.1756; neighbours 2 V at 1.95–1.99 Å
Volume 193.6 Å³ per formula unit, formation energy -2.788 eV/atom

---

### MnAg2SnTe4
Space group I-42m (No. 121), 16 atoms in the conventional cell
Cell: a = 6.321 Å, c = 12.843 Å
Mn ×2 at 0.5000 0.5000 0.0000; neighbours 4 Te at 2.76 Å
Ag ×4 at 0.5000 0.0000 0.2500; neighbours 4 Te at 2.75 Å
Sn ×2 at 0.0000 0.0000 0.0000; neighbours 4 Te at 2.75 Å
Te ×8 at 0.7501 0.7501 0.1255; neighbours 2 Ag at 2.75 Å, 1 Sn at 2.75 Å, 1 Mn at 2.76 Å
Volume 256.6 Å³ per formula unit, formation energy -0.257 eV/atom

---

### CdTl3
Space group I4/mmm (No. 139), 8 atoms in the conventional cell
Cell: a = 4.663 Å, c = 9.561 Å
Tl ×4 at 0.5000 0.0000 0.7500; neighbours 8 Tl at 3.30–3.34 Å, 4 Cd at 3.34 Å
Tl ×2 at 0.5000 0.5000 0.0000; neighbours 4 Cd at 3.30 Å, 8 Tl at 3.34 Å
Cd ×2 at 0.5000 0.5000 0.5000; neighbours 12 Tl at 3.30–3.34 Å
Volume 103.9 Å³ per formula unit, formation energy 0.046 eV/atom